Relaxed crystal structures (computed, machine-learned potential, ±1.5 kcal/mol per atom)

### LiBeO3
Space group Pm-3m (No. 221), 5 atoms in the conventional cell
Cell: a = 3.477 Å
Li ×1 at 0.5000 0.5000 0.5000; neighbours 12 O at 2.46 Å
Be ×1 at 0.0000 0.0000 0.0000; neighbours 6 O at 1.74 Å
O ×3 at 0.0000 0.0000 0.5000; neighbours 2 Be at 1.74 Å, 4 Li at 2.46 Å
Volume 42.0 Å³ per formula unit, formation energy -111 kcal/mol
Same arrangement of atoms: BiReO3, CsEuCl3, CaZrO3, InSiO3

### MgCo2Si4O12
Space group C2 (No. 5), 38 atoms in the conventional cell
Cell: a = 9.801 Å, b = 10.787 Å, c = 4.842 Å, β = 111.75 °
Mg ×2 at 0.5000 0.7603 0.5000; neighbours 4 O at 1.85–2.01 Å
Co ×2 at 0.5000 0.2867 0.0000; neighbours 4 O at 1.77–2.01 Å
Co ×2 at 0.5000 0.4973 0.5000; neighbours 4 O at 1.85 Å
Si ×4 at 0.2907 0.1000 0.4996; neighbours 4 O at 1.61–1.63 Å
Si ×4 at 0.2890 0.9396 0.9943; neighbours 4 O at 1.54–1.70 Å
O ×4 at 0.3349 0.9798 0.7162; neighbours 2 Si at 1.62 Å
O ×4 at 0.6808 0.0645 0.7980; neighbours 2 Si at 1.61–1.64 Å
O ×4 at 0.3831 0.2223 0.6575; neighbours 1 Si at 1.62 Å, 1 Co at 1.77 Å
O ×4 at 0.6374 0.8187 0.8519; neighbours 1 Si at 1.54 Å, 1 Mg at 1.85 Å
O ×4 at 0.1048 0.9157 0.8513; neighbours 1 Si at 1.70 Å, 2 Co at 1.85–2.01 Å
O ×4 at 0.6155 0.6195 0.4214; neighbours 1 Si at 1.63 Å, 1 Co at 1.87 Å, 1 Mg at 2.01 Å
Volume 237.7 Å³ per formula unit, formation energy -1098 kcal/mol

### ThOs2Ge2
Space group I4/mmm (No. 139), 10 atoms in the conventional cell
Cell: a = 4.263 Å, c = 9.933 Å
Th ×2 at 0.0000 0.0000 0.0000; neighbours 10 Ge at 3.27–3.70 Å, 8 Os at 3.27 Å, 4 Th at 4.26 Å
Ge ×4 at 0.5000 0.5000 0.8720; neighbours 4 Os at 2.45 Å, 1 Ge at 2.54 Å, 5 Th at 3.27–3.70 Å
Os ×4 at 0.0000 0.5000 0.7500; neighbours 4 Ge at 2.45 Å, 4 Os at 3.01 Å, 4 Th at 3.27 Å
Volume 90.3 Å³ per formula unit, formation energy -56 kcal/mol
Same arrangement of atoms: NdPd2Si2, SmPd2Ga2, YbOs2Si2, ThRu2Si2

### LiH6ClO7
Space group P6_3mc (No. 186), 30 atoms in the conventional cell
Cell: a = 7.591 Å, c = 5.335 Å
Li ×2 at 0.0000 0.0000 0.2783; neighbours 6 O at 2.08 Å
H ×12 at 0.3322 0.2674 0.5342; neighbours 1 O at 0.97 Å
Cl ×2 at 0.3333 0.6667 0.4981; neighbours 4 O at 1.43 Å
O ×6 at 0.2434 0.1217 0.5283; neighbours 2 H at 0.97 Å, 2 Li at 2.08 Å
O ×6 at 0.8731 0.4365 0.0907; neighbours 1 Cl at 1.44 Å
O ×2 at 0.6667 0.3333 0.7296; neighbours 1 Cl at 1.43 Å
Volume 133.1 Å³ per formula unit, formation energy -336 kcal/mol
Same arrangement of atoms: LiMnH6O7, LiH6BrO7, LiTcH6O7